## Solid-state reactions, energies at 0 K (calculated)

6 Na2Se + Hf3N4 = 4 Na3N + 3 HfSe2   568 ± 20 kcal/mol
Cs2S + SrSe = Cs2Se + SrS   -8 ± 3 kcal/mol


2 AlCl3 + Gd2Te3 = Al2Te3 + 2 GdCl3
Formation energies (kcal/mol): AlCl3 −170; Gd2Te3 −189; Al2Te3 −65; GdCl3 −243.
ΔE = 1×(−65) + 2×(−243) − 2×(−170) − 1×(−189) = −22 ± 9 kcal/mol

2 CsBr + CaI2 = 2 CsI + CaBr2
Formation energies (kcal/mol): CsBr −96; CaI2 −128; CsI −83; CaBr2 −161.
ΔE = 2×(−83) + 1×(−161) − 2×(−96) − 1×(−128) = −7 ± 1.2 kcal/mol

Ga2O3 + 2 LaCl3 = 2 GaCl3 + La2O3
Formation energies (kcal/mol): Ga2O3 −263; LaCl3 −257; GaCl3 −125; La2O3 −428.
ΔE = 2×(−125) + 1×(−428) − 1×(−263) − 2×(−257) = 99 ± 5 kcal/mol

6 AgBr + Zn3N2 = 2 Ag3N + 3 ZnBr2
Formation energies (kcal/mol): AgBr −22.45; Zn3N2 −5.52; Ag3N 76.16; ZnBr2 −76.58.
ΔE = 2×(76.16) + 3×(−76.58) − 6×(−22.45) − 1×(−5.52) ≈ 63 ± 13 kcal/mol

2 BeTe + ZrSe2 = 2 BeSe + ZrTe2
Formation energies (kcal/mol): BeTe −25.8; ZrSe2 −105.2; BeSe −48.6; ZrTe2 −71.0.
ΔE = 2×(−48.6) + 1×(−71.0) − 2×(−25.8) − 1×(−105.2) ≈ −11 ± 5 kcal/mol

2 Gd2Te3 + 3 ZrCl4 = 4 GdCl3 + 3 ZrTe2
Formation energies (kcal/mol): Gd2Te3 −188.96; ZrCl4 −236.24; GdCl3 −242.76; ZrTe2 −71.01.
ΔE = 4×(−242.76) + 3×(−71.01) − 2×(−188.96) − 3×(−236.24) ≈ −97 ± 17 kcal/mol

MgSe + ZnI2 = MgI2 + ZnSe
Formation energies (kcal/mol): MgSe −70.2; ZnI2 −51.9; MgI2 −87.8; ZnSe −42.6.
ΔE = 1×(−87.8) + 1×(−42.6) − 1×(−70.2) − 1×(−51.9) ≈ −8 ± 3 kcal/mol

Cs2Se + MgTe = Cs2Te + MgSe
Formation energies (kcal/mol): Cs2Se −89; MgTe −50; Cs2Te −85; MgSe −70.
ΔE = 1×(−85) + 1×(−70) − 1×(−89) − 1×(−50) = −16 ± 3 kcal/mol

2 KBr + ZnCl2 = 2 KCl + ZnBr2
Formation energies (kcal/mol): KBr −92.5; ZnCl2 −100.4; KCl −104.4; ZnBr2 −76.6.
ΔE = 2×(−104.4) + 1×(−76.6) − 2×(−92.5) − 1×(−100.4) ≈ 0 ± 1.2 kcal/mol

3 MgBr2 + 2 AlN = Mg3N2 + 2 AlBr3
Formation energies (kcal/mol): MgBr2 −122.4; AlN −75.2; Mg3N2 −104.6; AlBr3 −118.9.
ΔE = 1×(−104.6) + 2×(−118.9) − 3×(−122.4) − 2×(−75.2) ≈ 175 ± 10 kcal/mol